# Relaxed crystal structure (computed, machine-learned potential, ±0.03 eV per atom)

Na5La2Ta2Si3P3O24
Space group P1 (No. 1), 117 atoms in the conventional cell
Cell: a = 8.815 Å, b = 8.821 Å, c = 23.384 Å, α = 88.78 °, β = 88.87 °, γ = 62.62 °
Na: neighbours 5 to 7 O at 2.19–3.05 Å
La: neighbours 6 to 8 O at 2.22–3.40 Å
Ta: neighbours 6 O at 1.87–2.14 Å
Si: neighbours 4 O at 1.57–1.70 Å
P: neighbours 4 O at 1.48–1.60 Å
O: neighbours 0 to 1 P at 1.48–1.60 Å, 0 to 3 Na at 2.19–3.05 Å, 0 to 2 La at 2.22–3.40 Å, 0 to 1 Si at 1.57–1.70 Å, 0 to 1 Ta at 1.87–2.14 Å
Volume 538.0 Å³ per formula unit, formation energy -113.06 eV per formula unit